Relaxed crystal structure (computed, ±0.03 eV per atom)

### CaBi2Br2O3
Space group P4/nmm (No. 129), 16 atoms in the conventional cell, origin choice 2
Cell: a = 3.983 Å, c = 20.151 Å
Ca ×2 at 0.2500 0.2500 0.2605
Bi ×2 at 0.2500 0.2500 0.0585
Bi ×2 at 0.2500 0.2500 0.6368
Br ×2 at 0.2500 0.2500 0.4445
Br ×2 at 0.2500 0.2500 0.8550
O ×4 at 0.7500 0.2500 0.3070
O ×2 at 0.7500 0.2500 0.0000
Volume 159.8 Å³ per formula unit, formation energy -12.17 eV per formula unit

* * *

Relaxed crystal structures (±0.05 eV/atom)

BiC3O10
Space group P1 (No. 1), 56 atoms in the conventional cell
Cell: a = 8.622 Å, b = 9.563 Å, c = 11.127 Å, α = 106.37 °, β = 99.70 °, γ = 106.40 °
Bi ×1 at 0.8927 0.0941 0.6514; neighbours 7 O at 2.19–2.61 Å
Bi ×1 at 0.1056 0.8750 0.3500; neighbours 7 O at 2.20–2.64 Å
Bi ×1 at 0.6670 0.2079 0.1505; neighbours 7 O at 2.24–2.69 Å
Bi ×1 at 0.3279 0.7611 0.8518; neighbours 7 O at 2.23–2.65 Å
C ×1 at 0.1414 0.8990 0.6742; neighbours 2 O at 1.24–1.26 Å, 1 C at 1.54 Å
C ×1 at 0.8605 0.0752 0.3314; neighbours 2 O at 1.24–1.26 Å, 1 C at 1.54 Å
C ×1 at 0.8031 0.5807 0.2594; neighbours 2 O at 1.23–1.28 Å, 1 C at 1.55 Å
C ×1 at 0.1901 0.3903 0.7466; neighbours 2 O at 1.23–1.28 Å, 1 C at 1.55 Å
C ×1 at 0.8060 0.2276 0.9137; neighbours 2 O at 1.25 Å, 1 C at 1.54 Å
C ×1 at 0.1894 0.7396 0.0881; neighbours 2 O at 1.25 Å, 1 C at 1.55 Å
C ×1 at 0.9480 0.5295 0.3120; neighbours 2 O at 1.25 Å, 1 C at 1.55 Å
C ×1 at 0.0466 0.4407 0.6904; neighbours 2 O at 1.25 Å, 1 C at 1.55 Å
C ×1 at 0.6613 0.0689 0.8510; neighbours 2 O at 1.23–1.27 Å, 1 C at 1.54 Å
C ×1 at 0.3404 0.8938 0.1525; neighbours 2 O at 1.24–1.27 Å, 1 C at 1.55 Å
C ×1 at 0.0946 0.9404 0.8042; neighbours 2 O at 1.24–1.26 Å, 1 C at 1.54 Å
C ×1 at 0.9117 0.0389 0.2032; neighbours 2 O at 1.25 Å, 1 C at 1.54 Å
O ×1 at 0.8151 0.3113 0.0260; neighbours 1 C at 1.26 Å, 1 Bi at 2.28 Å
O ×1 at 0.1750 0.6580 0.9741; neighbours 1 C at 1.25 Å, 1 Bi at 2.28 Å
O ×1 at 0.1639 0.9020 0.8929; neighbours 1 C at 1.26 Å, 1 Bi at 2.23 Å
O ×1 at 0.8463 0.0808 0.1159; neighbours 1 C at 1.26 Å, 1 Bi at 2.24 Å
O ×1 at 0.8386 0.7258 0.2796; neighbours 1 C at 1.28 Å, 1 Bi at 2.20 Å
O ×1 at 0.1566 0.2449 0.7229; neighbours 1 C at 1.28 Å, 1 Bi at 2.19 Å
O ×1 at 0.5649 0.0373 0.9215; neighbours 1 C at 1.27 Å, 2 Bi at 2.45–2.65 Å
O ×1 at 0.4402 0.9214 0.0837; neighbours 1 C at 1.27 Å, 2 Bi at 2.46–2.69 Å
O ×1 at 0.2616 0.3995 0.4877; neighbours 1 O at 1.21 Å
O ×1 at 0.7335 0.5671 0.5175; neighbours 1 O at 1.21 Å
O ×1 at 0.3978 0.2245 0.9555
O ×1 at 0.6887 0.7331 0.9797; neighbours 1 O at 1.21 Å
O ×1 at 0.6625 0.4808 0.2057; neighbours 1 C at 1.23 Å, 1 Bi at 2.52 Å
O ×1 at 0.3287 0.4908 0.8060; neighbours 1 C at 1.23 Å, 1 Bi at 2.49 Å
O ×1 at 0.2853 0.2652 0.1935; neighbours 1 O at 1.27 Å
O ×1 at 0.3556 0.5330 0.5299; neighbours 1 O at 1.21 Å
O ×1 at 0.4876 0.7217 0.3333; neighbours 1 O at 1.21 Å
O ×1 at 0.6252 0.4009 0.8227; neighbours 1 O at 1.20 Å
O ×1 at 0.2547 0.3871 0.1915; neighbours 2 O at 1.26 Å
O ×1 at 0.7464 0.6808 0.6059; neighbours 1 O at 1.21 Å
O ×1 at 0.5457 0.1575 0.5423; neighbours 1 O at 1.21 Å
O ×1 at 0.4154 0.1348 0.5728; neighbours 1 O at 1.21 Å
O ×1 at 0.9030 0.2663 0.8477; neighbours 1 C at 1.25 Å, 1 Bi at 2.30 Å
O ×1 at 0.0914 0.7029 0.1542; neighbours 1 C at 1.25 Å, 1 Bi at 2.29 Å
O ×1 at 0.2571 0.8466 0.6692; neighbours 1 C at 1.24 Å, 1 Bi at 2.44 Å
O ×1 at 0.7423 0.1241 0.3351; neighbours 1 C at 1.24 Å, 1 Bi at 2.46 Å
O ×1 at 0.6478 0.9871 0.7393; neighbours 1 C at 1.23 Å, 1 Bi at 2.55 Å
O ×1 at 0.3534 0.9763 0.2641; neighbours 1 C at 1.24 Å, 1 Bi at 2.54 Å
O ×1 at 0.9923 0.0090 0.8158; neighbours 1 C at 1.24 Å, 1 Bi at 2.33 Å
O ×1 at 0.0137 0.9694 0.1913; neighbours 1 C at 1.25 Å, 1 Bi at 2.32 Å
O ×1 at 0.0858 0.6339 0.3753; neighbours 1 C at 1.25 Å, 1 Bi at 2.36 Å
O ×1 at 0.9102 0.3354 0.6257; neighbours 1 C at 1.25 Å, 1 Bi at 2.37 Å
O ×1 at 0.5221 0.8152 0.4413; neighbours 1 O at 1.21 Å
O ×1 at 0.6468 0.4596 0.7414; neighbours 1 O at 1.20 Å
O ×1 at 0.9159 0.3869 0.2909; neighbours 1 C at 1.26 Å, 1 Bi at 2.29 Å
O ×1 at 0.0793 0.5833 0.7100; neighbours 1 C at 1.26 Å, 1 Bi at 2.29 Å
O ×1 at 0.0563 0.9236 0.5835; neighbours 1 C at 1.26 Å, 2 Bi at 2.49–2.64 Å
O ×1 at 0.9453 0.0499 0.4219; neighbours 1 C at 1.26 Å, 2 Bi at 2.50–2.61 Å
O ×1 at 0.2612 0.4227 0.0910; neighbours 1 O at 1.26 Å
O ×1 at 0.7890 0.7683 0.9201; neighbours 1 O at 1.21 Å
Volume 203.3 Å³ per formula unit, formation energy -0.802 eV/atom

SrLaI4
Space group C2/c (No. 15), 24 atoms in the conventional cell
Cell: a = 10.161 Å, b = 14.692 Å, c = 7.433 Å, β = 124.73 °
Sr ×4 at 0.5000 0.1353 0.2500; neighbours 8 I at 3.32–3.48 Å
La ×4 at 0.5000 0.4994 0.7500; neighbours 8 I at 3.28–3.39 Å
I ×8 at 0.6222 0.3217 0.5900; neighbours 2 La at 3.36–3.39 Å, 2 Sr at 3.37–3.44 Å
I ×8 at 0.3064 0.0625 0.7369; neighbours 2 La at 3.28–3.30 Å, 2 Sr at 3.32–3.48 Å
Volume 228.0 Å³ per formula unit, formation energy -1.778 eV/atom

La3PBr3
Space group I4_132 (No. 214), 56 atoms in the conventional cell
Cell: a = 11.932 Å
La ×24 at 0.1250 0.1136 0.3636; neighbours 2 P at 2.85 Å, 4 Br at 3.10–3.13 Å
P ×8 at 0.6250 0.6250 0.6250; neighbours 6 La at 2.85 Å
Br ×24 at 0.6250 0.1162 0.1338; neighbours 4 La at 3.10–3.13 Å
Volume 212.4 Å³ per formula unit, formation energy -1.929 eV/atom

H13N3Se2O8
Space group Cc (No. 9), 104 atoms in the conventional cell
Cell: a = 11.062 Å, b = 5.652 Å, c = 16.590 Å, β = 95.92 °
H ×4 at 0.7240 0.0749 0.3271; neighbours 1 O at 0.99 Å
H ×4 at 0.6719 0.3141 0.3482; neighbours 1 O at 0.98 Å
H ×4 at 0.8854 0.2967 0.5077
H ×4 at 0.9542 0.7045 0.5913; neighbours 1 O at 0.98 Å
H ×4 at 0.8985 0.8136 0.9854
H ×4 at 0.6405 0.2323 0.6013; neighbours 1 O at 0.98 Å
H ×4 at 0.6233 0.7677 0.7118; neighbours 1 O at 0.99 Å
H ×4 at 0.8128 0.0644 0.6067; neighbours 1 N at 1.02 Å
H ×4 at 0.5657 0.7384 0.2224; neighbours 1 N at 1.03 Å
H ×4 at 0.9703 0.1210 0.2889; neighbours 1 N at 1.03 Å
H ×4 at 0.6183 0.6661 0.3193; neighbours 1 N at 1.04 Å
H ×4 at 0.5306 0.8954 0.2997; neighbours 1 N at 1.02 Å
H ×4 at 0.7136 0.5087 0.4949; neighbours 1 O at 0.98 Å
Se ×4 at 0.6530 0.7958 0.5782; neighbours 3 O at 1.73–2.01 Å, 1 N at 1.89 Å
Se ×4 at 0.8724 0.6673 0.3764; neighbours 2 O at 1.68 Å, 1 N at 2.21 Å
N ×4 at 0.8184 0.3703 0.7451; neighbours 1 O at 1.16 Å, 1 Se at 2.21 Å
N ×4 at 0.8140 0.8848 0.6137; neighbours 1 H at 1.02 Å, 1 O at 1.41 Å, 1 Se at 1.89 Å
N ×4 at 0.5441 0.7265 0.2813; neighbours 4 H at 1.02–1.04 Å
O ×4 at 0.7014 0.4971 0.5527; neighbours 1 H at 0.98 Å, 1 Se at 1.83 Å
O ×4 at 0.8872 0.4117 0.6990; neighbours 1 N at 1.16 Å
O ×4 at 0.6073 0.6635 0.6642; neighbours 1 H at 0.99 Å, 1 Se at 1.73 Å
O ×4 at 0.6078 0.0999 0.6303; neighbours 1 H at 0.98 Å, 1 Se at 2.01 Å
O ×4 at 0.8942 0.8023 0.5589; neighbours 1 H at 0.98 Å, 1 N at 1.41 Å
O ×4 at 0.6497 0.1715 0.3170; neighbours 2 H at 0.98 Å
O ×4 at 0.7304 0.5907 0.3949; neighbours 1 Se at 1.69 Å
O ×4 at 0.8646 0.9530 0.3493; neighbours 1 Se at 1.68 Å
Volume 257.9 Å³ per formula unit, formation energy -0.517 eV/atom

Zn4V2O9
Space group P2_1 (No. 4), 60 atoms in the conventional cell
Cell: a = 9.683 Å, b = 8.152 Å, c = 10.317 Å, β = 117.21 °
V ×2 at 0.6467 0.3813 0.5039; neighbours 5 O at 1.66–2.71 Å
V ×2 at 0.4578 0.3529 0.9422; neighbours 5 O at 1.66–2.68 Å
V ×2 at 0.0323 0.3811 0.5292; neighbours 4 O at 1.67–1.75 Å
V ×2 at 0.8598 0.3681 0.0204; neighbours 5 O at 1.69–2.71 Å
Zn ×2 at 0.6925 0.8113 0.5844; neighbours 5 O at 1.96–2.28 Å
Zn ×2 at 0.0615 0.0281 0.2186; neighbours 5 O at 1.99–2.09 Å
Zn ×2 at 0.2147 0.3511 0.1103; neighbours 4 O at 1.92–1.98 Å
Zn ×2 at 0.4338 0.6679 0.2740; neighbours 5 O at 1.92–2.14 Å
Zn ×2 at 0.7595 0.1745 0.2392; neighbours 5 O at 1.98–2.18 Å
Zn ×2 at 0.8978 0.1034 0.7109; neighbours 4 O at 1.97–2.07 Å
Zn ×2 at 0.7511 0.5499 0.2394; neighbours 5 O at 1.97–2.08 Å
Zn ×2 at 0.4361 0.0540 0.2659; neighbours 5 O at 2.00–2.06 Å
O ×2 at 0.3607 0.0784 0.5531; neighbours 1 V at 1.70 Å, 2 Zn at 2.10–2.28 Å
O ×2 at 0.9133 0.7042 0.3807; neighbours 1 V at 1.67 Å, 1 Zn at 2.02 Å
O ×2 at 0.4270 0.7431 0.6291; neighbours 1 V at 1.66 Å, 1 Zn at 2.00 Å
O ×2 at 0.8475 0.9309 0.5480; neighbours 1 V at 1.73 Å, 2 Zn at 1.96–2.07 Å
O ×2 at 0.9986 0.3815 0.9599; neighbours 1 V at 1.72 Å, 2 Zn at 1.97–2.04 Å
O ×2 at 0.1164 0.6878 0.8912; neighbours 1 V at 1.69 Å, 2 Zn at 2.04–2.18 Å
O ×2 at 0.1781 0.8285 0.3499; neighbours 1 V at 1.73 Å, 2 Zn at 1.97–2.09 Å
O ×2 at 0.7210 0.0138 0.7353; neighbours 4 Zn at 1.92–2.20 Å
O ×2 at 0.3139 0.3404 0.9863; neighbours 1 V at 1.66 Å, 1 Zn at 1.92 Å
O ×2 at 0.7577 0.6658 0.7552; neighbours 4 Zn at 1.97–2.01 Å
O ×2 at 0.4873 0.8720 0.4198; neighbours 1 V at 1.80 Å, 3 Zn at 2.00–2.14 Å
O ×2 at 0.6298 0.3592 0.1003; neighbours 2 V at 1.72–2.71 Å, 2 Zn at 2.06–2.08 Å
O ×2 at 0.1055 0.0346 0.8612; neighbours 1 V at 1.75 Å, 2 Zn at 1.98–2.08 Å
O ×2 at 0.3120 0.8654 0.1337; neighbours 2 V at 1.70–2.68 Å, 2 Zn at 2.04–2.13 Å
O ×2 at 0.0518 0.5309 0.6544; neighbours 1 V at 1.72 Å, 2 Zn at 2.02–2.06 Å
O ×2 at 0.5773 0.0261 0.1692; neighbours 1 V at 1.75 Å, 2 Zn at 1.98–2.04 Å
O ×2 at 0.5575 0.6780 0.1621; neighbours 1 V at 1.75 Å, 2 Zn at 1.97–2.01 Å
O ×2 at 0.8446 0.3628 0.3854; neighbours 2 V at 1.75–2.71 Å, 2 Zn at 2.04 Å
Volume 181.1 Å³ per formula unit, formation energy -2.080 eV/atom

P
Space group R-3m (No. 166), 6 atoms in the conventional cell
Cell: a = 3.428 Å, c = 9.421 Å
P ×6 at 0.0000 0.0000 0.2275; neighbours 3 P at 2.29 Å
Volume 16.0 Å³ per formula unit, formation energy 0.056 eV/atom

K2CdAu4S4
Space group Ibam (No. 72), 44 atoms in the conventional cell
Cell: a = 6.935 Å, b = 10.547 Å, c = 14.508 Å
K ×8 at 0.1643 0.1518 0.0000; neighbours 6 S at 3.22–3.37 Å
Cd ×4 at 0.5000 0.5000 0.2500; neighbours 4 S at 2.60 Å
Au ×8 at 0.0000 0.5000 0.6365; neighbours 2 S at 2.30 Å
Au ×8 at 0.7500 0.2500 0.2500; neighbours 2 S at 2.30 Å
S ×16 at 0.7153 0.3878 0.6281; neighbours 2 Au at 2.30 Å, 1 Cd at 2.60 Å, 3 K at 3.22–3.37 Å
Volume 265.3 Å³ per formula unit, formation energy -0.585 eV/atom

CuCe3SiS7
Space group P6_3 (No. 173), 24 atoms in the conventional cell
Cell: a = 10.182 Å, c = 5.730 Å
Ce ×6 at 0.3573 0.1241 0.2501; neighbours 8 S at 2.84–3.08 Å
Cu ×2 at 0.0000 0.0000 0.2731; neighbours 3 S at 2.26 Å
Si ×2 at 0.6667 0.3333 0.6649; neighbours 4 S at 2.09–2.13 Å
S ×6 at 0.0866 0.8343 0.2615; neighbours 1 Cu at 2.26 Å, 4 Ce at 2.84–3.08 Å
S ×6 at 0.4116 0.8871 0.0237; neighbours 1 Si at 2.13 Å, 3 Ce at 2.88–3.03 Å
S ×2 at 0.3333 0.6667 0.5303; neighbours 1 Si at 2.09 Å, 3 Ce at 3.06 Å
Volume 257.2 Å³ per formula unit, formation energy -1.881 eV/atom